## Bond lengths by coordination number (calculated)

bond,neighbours,"average length, median (Å)","average length, middle 80% (Å)",crystals,example
W(II)–O,4,2.13,2.11–2.15,4,ZnWSi4O10